## Crystal structures (computed, ±1.2 kcal/mol per atom)

ScRe2
Space group P6_3/mmc (No. 194), 12 atoms in the conventional cell
Cell: a = 5.255 Å, c = 8.558 Å
Sc ×4 at 0.3333 0.6667 0.4377; neighbours 12 Re at 3.05–3.08 Å, 4 Sc at 3.21 Å
Re ×6 at 0.6568 0.8284 0.7500; neighbours 6 Re at 2.55–2.71 Å, 6 Sc at 3.05–3.08 Å
Re ×2 at 0.0000 0.0000 0.5000; neighbours 6 Re at 2.65 Å, 6 Sc at 3.08 Å
Volume 51.2 Å³ per formula unit, formation energy -21 kcal/mol
Same arrangement of atoms: YCu2, LuTc2, DyOs2, ErRe2

---

Sc3Re2Si4
Space group C2/c (No. 15), 72 atoms in the conventional cell
Cell: a = 19.532 Å, b = 5.334 Å, c = 13.693 Å, β = 125.79 °
Sc ×8 at 0.3817 0.1331 0.0465; neighbours 7 Si at 2.57–3.42 Å, 3 Re at 2.94–3.20 Å, 6 Sc at 3.23–3.72 Å
Sc ×8 at 0.0792 0.6196 0.1539; neighbours 6 Si at 2.77–2.91 Å, 5 Re at 2.88–3.33 Å, 6 Sc at 3.23–3.71 Å
Sc ×8 at 0.3364 0.6268 0.1407; neighbours 8 Si at 2.79–3.12 Å, 4 Re at 2.94–3.44 Å, 6 Sc at 3.27–3.72 Å
Re ×8 at 0.2638 0.9108 0.2832; neighbours 6 Si at 2.44–2.69 Å, 2 Re at 2.77 Å, 5 Sc at 2.88–3.37 Å
Re ×8 at 0.4743 0.6139 0.0785; neighbours 5 Si at 2.43–2.56 Å, 7 Sc at 3.02–3.44 Å, 1 Re at 3.10 Å
Si ×4 at 0.5000 0.3832 0.2500; neighbours 2 Re at 2.43 Å, 1 Si at 2.57 Å, 6 Sc at 2.71–2.92 Å
Si ×4 at 0.5000 0.8642 0.2500; neighbours 2 Re at 2.48 Å, 1 Si at 2.57 Å, 6 Sc at 2.76–2.91 Å
Si ×8 at 0.8856 0.8810 0.8772; neighbours 4 Re at 2.43–2.66 Å, 1 Si at 2.47 Å, 4 Sc at 2.71–2.85 Å
Si ×8 at 0.1746 0.7775 0.0731; neighbours 3 Re at 2.44–2.52 Å, 2 Si at 2.47 Å, 5 Sc at 2.57–3.42 Å
Si ×8 at 0.2255 0.6192 0.3863; neighbours 1 Si at 2.48 Å, 2 Re at 2.49–2.69 Å, 6 Sc at 2.74–3.12 Å
Volume 144.7 Å³ per formula unit, formation energy -145 kcal/mol

---

Sc3Re2Si3
Space group C2/c (No. 15), 64 atoms in the conventional cell
Cell: a = 19.401 Å, b = 5.232 Å, c = 13.700 Å, β = 129.27 °
Sc ×8 at 0.1351 0.0653 0.4796; neighbours 5 Si at 2.74–2.90 Å, 4 Re at 2.90–3.49 Å, 6 Sc at 3.19–3.95 Å
Sc ×8 at 0.8402 0.4151 0.6483; neighbours 6 Si at 2.73–2.91 Å, 4 Re at 3.13–3.21 Å, 6 Sc at 3.19–3.71 Å
Sc ×8 at 0.0703 0.8829 0.6428; neighbours 6 Si at 2.76–3.29 Å, 5 Re at 2.95–3.23 Å, 6 Sc at 3.21–3.95 Å
Re ×8 at 0.0319 0.6053 0.4231; neighbours 4 Si at 2.38–2.46 Å, 7 Sc at 2.90–3.26 Å, 2 Re at 3.24–3.69 Å
Re ×8 at 0.7455 0.8278 0.2446; neighbours 4 Si at 2.43–2.58 Å, 3 Re at 2.62–3.69 Å, 6 Sc at 2.95–3.49 Å
Si ×4 at 0.0000 0.8579 0.2500; neighbours 2 Re at 2.43 Å, 1 Si at 2.54 Å, 6 Sc at 2.74–2.90 Å
Si ×4 at 0.0000 0.3428 0.2500; neighbours 2 Re at 2.46 Å, 1 Si at 2.54 Å, 6 Sc at 2.77–2.90 Å
Si ×8 at 0.1086 0.3733 0.6152; neighbours 4 Re at 2.38–2.58 Å, 5 Sc at 2.73–3.29 Å
Si ×8 at 0.2725 0.4310 0.6136; neighbours 2 Re at 2.51–2.57 Å, 6 Sc at 2.75–2.91 Å
Volume 134.6 Å³ per formula unit, formation energy -102 kcal/mol

---

ScTc2Re
Space group Fm-3m (No. 225), 16 atoms in the conventional cell
Cell: a = 6.243 Å
Sc ×4 at 0.5000 0.0000 0.5000; neighbours 8 Tc at 2.70 Å, 6 Re at 3.12 Å
Re ×4 at 0.5000 0.0000 0.0000; neighbours 8 Tc at 2.70 Å, 6 Sc at 3.12 Å
Tc ×8 at 0.7500 0.2500 0.2500; neighbours 4 Re at 2.70 Å, 4 Sc at 2.70 Å, 6 Tc at 3.12 Å
Volume 60.8 Å³ per formula unit, formation energy -17 kcal/mol
Same arrangement of atoms: Ho2RhPd, Y2RuCu, LiLuIn2, Nd2RuAg